# Relaxed crystal structures (computed, ±0.05 eV per atom)

### ScHf5Si4
Space group P4/m (No. 83), 10 atoms in the conventional cell
Cell: a = 6.992 Å, c = 3.667 Å
Hf ×4 at 0.6749 0.1690 0.5000; neighbours 6 Si at 2.72–2.80 Å, 9 Hf at 3.15–3.70 Å, 2 Sc at 3.20 Å
Hf ×1 at 0.0000 0.0000 0.0000; neighbours 4 Si at 2.77 Å, 10 Hf at 3.15–3.67 Å
Sc ×1 at 0.5000 0.5000 0.0000; neighbours 4 Si at 2.77 Å, 8 Hf at 3.20 Å, 2 Sc at 3.67 Å
Si ×4 at 0.1245 0.6242 0.0000; neighbours 1 Si at 2.46 Å, 7 Hf at 2.72–2.80 Å, 1 Sc at 2.77 Å
Volume 179.3 Å³ per formula unit, formation energy -8.34 eV per formula unit

### LiFeTiO4
Space group Imm2 (No. 44), 14 atoms in the conventional cell
Cell: a = 3.859 Å, b = 3.980 Å, c = 9.098 Å
Li ×2 at 0.0000 0.5000 0.1961; neighbours 5 O at 2.00–2.13 Å
Ti ×2 at 0.5000 0.0000 0.2506; neighbours 6 O at 1.92–2.00 Å
Fe ×2 at 0.5000 0.5000 0.4906; neighbours 6 O at 1.98–2.08 Å
O ×2 at 0.5000 0.0000 0.4619; neighbours 1 Ti at 1.92 Å, 2 Fe at 2.01 Å, 1 Li at 2.13 Å
O ×2 at 0.5000 0.5000 0.2698; neighbours 2 Ti at 2.00 Å, 1 Fe at 2.01 Å, 2 Li at 2.04 Å
O ×2 at 0.5000 0.0000 0.0400; neighbours 1 Ti at 1.92 Å, 2 Fe at 1.98 Å
O ×2 at 0.0000 0.0000 0.2195; neighbours 2 Ti at 1.95 Å, 2 Li at 2.00 Å, 1 Fe at 2.08 Å
Volume 69.9 Å³ per formula unit, formation energy -17.27 eV per formula unit

### NaCuN
Space group P2_1/c (No. 14), 12 atoms in the conventional cell
Cell: a = 3.617 Å, b = 8.499 Å, c = 6.246 Å, β = 109.37 °
Na ×4 at 0.4312 0.3241 0.0522; neighbours 3 N at 2.45–2.50 Å
Cu ×4 at 0.8402 0.4688 0.6468; neighbours 3 N at 1.83–2.09 Å
N ×4 at 0.3621 0.0524 0.1867; neighbours 3 Cu at 1.83–2.09 Å, 3 Na at 2.45–2.50 Å
Volume 45.3 Å³ per formula unit, formation energy 0.85 eV per formula unit